Relaxed crystal structures (calculated, ±5 kJ/mol per atom)

DyNiP
Space group P6_3/mmc (No. 194), 12 atoms in the conventional cell
Cell: a = 3.901 Å, c = 15.130 Å
Dy ×2 at 0.0000 0.0000 0.0000
Dy ×2 at 0.0000 0.0000 0.7500
Ni ×4 at 0.6667 0.3333 0.8713
P ×4 at 0.6667 0.3333 0.3776
Volume 49.8 Å³ per formula unit, formation energy -378 kJ/mol

Mg6HfZr
Space group Amm2 (No. 38), 16 atoms in the conventional cell
Cell: a = 5.039 Å, b = 6.283 Å, c = 11.265 Å
Hf ×2 at 0.0000 0.5000 0.1844
Mg ×4 at 0.5000 0.7423 0.0765
Mg ×2 at 0.5000 0.0000 0.3294
Mg ×4 at 0.0000 0.2570 0.4235
Mg ×2 at 0.0000 0.0000 0.1708
Zr ×2 at 0.5000 0.5000 0.3151
Volume 178.3 Å³ per formula unit, formation energy 87 kJ/mol

Ag3In4Ge4Se16
Space group I-4 (No. 82), 54 atoms in the conventional cell
Cell: a = 8.045 Å, c = 21.574 Å
In ×8 at 0.7409 0.7497 0.6282
Ag ×4 at 0.5000 0.0000 0.4935
Ag ×2 at 0.5000 0.0000 0.2500
Ge ×2 at 0.5000 0.5000 0.5000
Ge ×2 at 0.0000 0.0000 0.5000
Ge ×4 at 0.0000 0.0000 0.7497
Se ×8 at 0.2389 0.9754 0.5640
Se ×8 at 0.7276 0.4671 0.5689
Se ×8 at 0.5209 0.2454 0.6970
Se ×8 at 0.0274 0.7650 0.6828
Volume 698.2 Å³ per formula unit, formation energy -978 kJ/mol

NI3
Space group Pmmn (No. 59), 8 atoms in the conventional cell, origin choice 2
Cell: a = 6.052 Å, b = 9.568 Å, c = 4.123 Å
I ×4 at 0.2500 0.0702 0.3478
I ×2 at 0.2500 0.7500 0.0572
N ×2 at 0.2500 0.2500 0.6045
Volume 119.4 Å³ per formula unit, formation energy 356 kJ/mol


Relaxed crystal structures (±0.05 eV/atom)

K2Li2TiO4
Space group P2_1/c (No. 14), 36 atoms in the conventional cell
Cell: a = 5.623 Å, b = 8.306 Å, c = 11.442 Å, β = 109.10 °
K ×4 at 0.8319 0.0062 0.1716; neighbours 8 O at 2.63–3.48 Å
K ×4 at 0.2166 0.7062 0.5954; neighbours 7 O at 2.60–3.28 Å
Li ×4 at 0.1288 0.9825 0.4284; neighbours 4 O at 1.90–2.05 Å
Li ×4 at 0.3960 0.4421 0.8028; neighbours 4 O at 1.93–2.11 Å
Ti ×4 at 0.6168 0.7057 0.9216; neighbours 4 O at 1.82–1.83 Å
O ×4 at 0.7157 0.3366 0.1526; neighbours 1 Ti at 1.82 Å, 2 Li at 1.90–2.06 Å, 4 K at 2.80–3.17 Å
O ×4 at 0.7088 0.6986 0.0891; neighbours 1 Ti at 1.82 Å, 2 Li at 1.93–2.05 Å, 4 K at 2.73–3.48 Å
O ×4 at 0.2322 0.0237 0.6119; neighbours 1 Ti at 1.83 Å, 3 Li at 1.93–2.11 Å, 2 K at 2.63 Å
O ×4 at 0.2961 0.3982 0.6280; neighbours 1 Ti at 1.82 Å, 1 Li at 1.93 Å, 5 K at 2.60–3.38 Å
Volume 126.2 Å³ per formula unit, formation energy -2.453 eV/atom

Th7S12
Space group P-6 (No. 174), 19 atoms in the conventional cell
Cell: a = 11.047 Å, c = 3.981 Å
Th ×1 at 0.6667 0.3333 0.0000; neighbours 9 S at 2.78–3.07 Å
Th ×3 at 0.3863 0.8990 0.0000; neighbours 8 S at 2.78–2.98 Å
Th ×3 at 0.9545 0.7761 0.5000; neighbours 8 S at 2.75–2.98 Å
S ×3 at 0.0397 0.1958 0.0000; neighbours 5 Th at 2.92–2.94 Å
S ×3 at 0.2824 0.4725 0.5000; neighbours 5 Th at 2.89–2.98 Å
S ×3 at 0.6726 0.0847 0.0000; neighbours 4 Th at 2.75–2.78 Å
S ×3 at 0.6616 0.5417 0.5000; neighbours 5 Th at 2.93–3.07 Å
Volume 420.7 Å³ per formula unit, formation energy -2.294 eV/atom

B2C3N6
Space group P2_1 (No. 4), 22 atoms in the conventional cell
Cell: a = 5.829 Å, b = 5.852 Å, c = 8.554 Å, β = 90.18 °
B ×2 at 0.2504 0.4225 0.9709; neighbours 3 N at 1.42–1.46 Å
B ×2 at 0.2506 0.5774 0.5288; neighbours 3 N at 1.42–1.46 Å
C ×2 at 0.7540 0.7866 0.2792; neighbours 2 N at 1.21–1.23 Å
C ×2 at 0.2472 0.7134 0.7789; neighbours 2 N at 1.21 Å
C ×2 at 0.2590 0.4999 0.2499; neighbours 2 N at 1.21 Å
N ×2 at 0.2321 0.3422 0.5846; neighbours 1 C at 1.21 Å, 1 B at 1.46 Å
N ×2 at 0.7405 0.7349 0.1405; neighbours 1 C at 1.23 Å, 1 B at 1.46 Å
N ×2 at 0.7395 0.2652 0.3597; neighbours 1 C at 1.23 Å, 1 B at 1.46 Å
N ×2 at 0.2602 0.6196 0.3655; neighbours 1 C at 1.21 Å, 1 B at 1.42 Å
N ×2 at 0.7667 0.1579 0.0849; neighbours 1 C at 1.21 Å, 1 B at 1.46 Å
N ×2 at 0.7402 0.8803 0.8657; neighbours 1 C at 1.21 Å, 1 B at 1.42 Å
Volume 145.9 Å³ per formula unit, formation energy 0.058 eV/atom

Co7CuLa5Sm3O20
Space group P1 (No. 1), 144 atoms in the conventional cell
Cell: a = 10.764 Å, b = 11.338 Å, c = 17.409 Å, α = 71.01 °, β = 72.24 °, γ = 90.00 °
La: neighbours 8 to 9 O at 2.31–3.41 Å
Sm: neighbours 7 to 8 O at 2.24–3.28 Å
Co: neighbours 4 to 6 O at 1.89–2.26 Å
Cu: neighbours 6 O at 1.91–2.43 Å
O: neighbours 0 to 2 Co at 1.89–2.26 Å, 0 to 4 La at 2.31–3.41 Å, 0 to 2 Cu at 1.91–2.43 Å, 0 to 4 Sm at 2.24–3.28 Å
Volume 475.4 Å³ per formula unit, formation energy -2.547 eV/atom